## Crystal structures (calculated, machine-learned potential, ±1.2 kcal/mol per atom)

SnSb2Te4
Space group R-3m (No. 166), 21 atoms in the conventional cell
Cell: a = 4.298 Å, c = 41.157 Å
Sn ×3 at 0.3333 0.6667 0.6667
Sb ×6 at 0.6667 0.3333 0.9066
Te ×6 at 0.0000 0.0000 0.8661
Te ×6 at 0.0000 0.0000 0.7123
Volume 219.4 Å³ per formula unit, formation energy -27 kcal/mol

---

TiSnSb
Space group Fddd (No. 70), 48 atoms in the conventional cell, origin choice 2
Cell: a = 5.428 Å, b = 9.717 Å, c = 19.344 Å
Ti ×16 at 0.1250 0.1250 0.9988
Sn ×16 at 0.6250 0.2932 0.6250
Sb ×16 at 0.1250 0.1250 0.5486
Volume 63.8 Å³ per formula unit, formation energy -28 kcal/mol

ZnSnSb2
Space group P1 (No. 1), 24 atoms in the conventional cell
Cell: a = 4.464 Å, b = 4.468 Å, c = 40.222 Å, α = 87.21 °, β = 86.86 °, γ = 60.19 °
Zn ×1 at 0.1108 0.9006 0.0296
Zn ×1 at 0.6940 0.9979 0.0994
Zn ×1 at 0.7830 0.1049 0.1883
Zn ×1 at 0.5857 0.9124 0.2617
Zn ×1 at 0.3758 0.7148 0.3299
Zn ×1 at 0.6097 0.8883 0.3930
Sn ×1 at 0.9362 0.2221 0.4735
Sn ×1 at 0.5710 0.8676 0.5593
Sn ×1 at 0.8630 0.1768 0.6618
Sn ×1 at 0.5023 0.8221 0.7469
Sn ×1 at 0.4695 0.7568 0.9344
Sn ×1 at 0.7913 0.1323 0.8496
Sb ×1 at 0.4264 0.2405 0.0366
Sb ×1 at 0.0184 0.3364 0.1122
Sb ×1 at 0.1321 0.4531 0.1785
Sb ×1 at 0.9313 0.2568 0.2483
Sb ×1 at 0.7164 0.0552 0.3231
Sb ×1 at 0.9384 0.2196 0.4040
Sb ×1 at 0.2578 0.5484 0.5052
Sb ×1 at 0.8923 0.1933 0.5923
Sb ×1 at 0.1847 0.5030 0.6931
Sb ×1 at 0.8233 0.1479 0.7798
Sb ×1 at 0.1091 0.4604 0.8811
Sb ×1 at 0.7775 0.0886 0.9685
Volume 115.8 Å³ per formula unit, formation energy −1 kcal/mol

Zr3Sn4Sb2
Space group C2 (No. 5), 18 atoms in the conventional cell
Cell: a = 5.501 Å, b = 9.537 Å, c = 7.568 Å, β = 90.45 °
Zr ×4 at 0.2564 0.2479 0.3371
Zr ×2 at 0.5000 0.0052 0.0000
Sn ×2 at 0.5000 0.3363 0.0000
Sn ×4 at 0.7544 0.4140 0.3301
Sn ×2 at 0.0000 0.1729 0.0000
Sb ×4 at 0.7550 0.0809 0.3328
Volume 198.5 Å³ per formula unit, formation energy −122 kcal/mol

Sr5Sb3
Space group P6_3/mcm (No. 193), 16 atoms in the conventional cell
Cell: a = 9.490 Å, c = 7.341 Å
Sr ×4 at 0.3333 0.6667 0.0000
Sr ×6 at 0.2545 0.0000 0.2500
Sb ×6 at 0.6101 0.0000 0.2500
Volume 286.3 Å³ per formula unit, formation energy −214 kcal/mol
Same arrangement of atoms: Nd5Ge3, Dy5Pt3, Y5Al3, Er5Si3

Sr11Sb10
Space group Imm2 (No. 44), 84 atoms in the conventional cell
Cell: a = 12.651 Å, b = 17.960 Å, c = 12.344 Å
Sr ×8 at 0.2476 0.3119 0.4990
Sr ×4 at 0.0000 0.8125 0.2516
Sr ×4 at 0.0000 0.8112 0.7489
Sr ×4 at 0.3305 0.5000 0.6687
Sr ×4 at 0.6669 0.5000 0.3312
Sr ×4 at 0.0000 0.6619 0.0035
Sr ×8 at 0.6606 0.6043 0.0013
Sr ×4 at 0.0000 0.6024 0.3295
Sr ×4 at 0.0000 0.6042 0.6641
Sb ×2 at 0.5000 0.5000 0.8498
Sb ×2 at 0.5000 0.5000 0.1493
Sb ×4 at 0.8513 0.5000 0.4985
Sb ×4 at 0.0000 0.8737 1.0000
Sb ×4 at 0.1184 0.5000 0.8910
Sb ×4 at 0.8582 0.5000 0.1123
Sb ×4 at 0.0000 0.2520 0.4993
Sb ×8 at 0.7901 0.6797 0.2090
Sb ×8 at 0.2090 0.6774 0.7917
Volume 701.1 Å³ per formula unit, formation energy −555 kcal/mol